Relaxed crystal structures (computed, machine-learned potential, ±5 kJ/mol per atom)

MnFe2Ga
Space group Fm-3m (No. 225), 16 atoms in the conventional cell
Cell: a = 5.730 Å
Mn ×4 at 0.0000 0.0000 0.5000
Ga ×4 at 0.0000 0.0000 0.0000
Fe ×8 at 0.2500 0.2500 0.2500
Volume 47.0 Å³ per formula unit, formation energy -22 kJ/mol
Same arrangement of atoms: Lu2IrNi, VRe2Al, MgIr2Sn, ZrPd2In

---

MnFe2Ga
Space group I4/mmm (No. 139), 8 atoms in the conventional cell
Cell: a = 3.638 Å, c = 7.677 Å
Mn ×2 at 0.5000 0.5000 0.0000
Ga ×2 at 0.0000 0.0000 0.0000
Fe ×4 at 0.5000 0.0000 0.7500
Volume 50.8 Å³ per formula unit, formation energy -19 kJ/mol

* * *

Relaxed crystal structure (±1.2 kcal/mol per atom)

MnFe2Ga
Space group P4/mmm (No. 123), 4 atoms in the conventional cell
Cell: a = 3.605 Å, c = 3.853 Å
Mn ×1 at 0.0000 0.0000 0.0000
Ga ×1 at 0.5000 0.5000 0.0000
Fe ×2 at 0.0000 0.5000 0.5000
Volume 50.1 Å³ per formula unit, formation energy -10 kcal/mol